## Crystal structures (computed, ±0.05 eV per atom)

### Na2HgSb
Space group Cm (No. 8), 8 atoms in the conventional cell
Cell: a = 7.431 Å, b = 8.125 Å, c = 3.322 Å, β = 90.17 °
Na ×4 at 0.1215 0.7103 0.7507; neighbours 4 Hg at 3.21–3.28 Å, 4 Sb at 3.23–3.27 Å, 5 Na at 3.32–3.77 Å
Hg ×2 at 0.8306 0.5000 0.2459; neighbours 1 Sb at 3.03 Å, 8 Na at 3.21–3.28 Å
Sb ×2 at 0.4224 0.5000 0.2527; neighbours 1 Hg at 3.03 Å, 8 Na at 3.23–3.27 Å, 2 Sb at 3.32 Å
Volume 100.3 Å³ per formula unit, formation energy -1.32 eV per formula unit

### Li4Cr3FeO8
Space group C2/m (No. 12), 32 atoms in the conventional cell
Cell: a = 10.123 Å, b = 5.804 Å, c = 5.026 Å, β = 109.34 °
Li ×4 at 0.2506 0.5000 0.0028; neighbours 6 O at 2.10–2.14 Å
Li ×4 at 0.7500 0.7500 0.5000; neighbours 6 O at 2.13 Å
Cr ×4 at 0.5000 0.7496 0.0000; neighbours 6 O at 1.99 Å
Cr ×2 at 0.5000 0.5000 0.5000; neighbours 6 O at 1.99 Å
Fe ×2 at 0.5000 0.0000 0.5000; neighbours 6 O at 2.01 Å
O ×4 at 0.3859 0.0000 0.7613; neighbours 2 Cr at 1.99 Å, 1 Fe at 2.02 Å, 3 Li at 2.10–2.13 Å
O ×4 at 0.3872 0.5000 0.7576; neighbours 3 Cr at 1.99 Å, 3 Li at 2.13 Å
O ×8 at 0.3860 0.2529 0.2556; neighbours 2 Cr at 1.99 Å, 1 Fe at 2.01 Å, 3 Li at 2.10–2.14 Å
Volume 139.3 Å³ per formula unit, formation energy -36.76 eV per formula unit

### Mg3FeSi2O8
Space group P2_1/c (No. 14), 28 atoms in the conventional cell
Cell: a = 4.768 Å, b = 10.204 Å, c = 7.597 Å, β = 128.29 °
Mg ×2 at 0.5000 0.5000 0.0000; neighbours 6 O at 2.07–2.13 Å
Mg ×4 at 0.2430 0.7773 0.7509; neighbours 6 O at 2.04–2.23 Å
Fe ×2 at 0.0000 0.5000 0.5000; neighbours 6 O at 2.10–2.19 Å
Si ×4 at 0.6815 0.5960 0.7532; neighbours 4 O at 1.62–1.65 Å
O ×4 at 0.0206 0.5942 0.7530; neighbours 1 Si at 1.62 Å, 2 Mg at 2.09–2.15 Å, 1 Fe at 2.10 Å
O ×4 at 0.4605 0.9482 0.7478; neighbours 1 Si at 1.65 Å, 2 Mg at 2.04–2.07 Å, 1 Fe at 2.11 Å
O ×4 at 0.3221 0.6671 0.5378; neighbours 1 Si at 1.63 Å, 2 Mg at 2.05–2.19 Å, 1 Fe at 2.19 Å
O ×4 at 0.2528 0.3371 0.0289; neighbours 1 Si at 1.63 Å, 3 Mg at 2.06–2.23 Å
Volume 145.0 Å³ per formula unit, formation energy -41.70 eV per formula unit

### BaDyFe4O7
Space group P2_1 (No. 4), 26 atoms in the conventional cell
Cell: a = 6.212 Å, b = 9.151 Å, c = 6.266 Å, β = 91.00 °
Ba ×2 at 0.2694 0.9982 0.7327; neighbours 10 O at 2.68–3.61 Å
Dy ×2 at 0.7472 0.7482 0.7555; neighbours 6 O at 2.24–2.30 Å
Fe ×2 at 0.5108 0.3707 0.7693; neighbours 4 O at 1.89–1.93 Å
Fe ×2 at 0.7808 0.1330 0.9730; neighbours 4 O at 1.93–2.07 Å
Fe ×2 at 0.7376 0.1229 0.4971; neighbours 4 O at 1.95–2.05 Å
Fe ×2 at 0.9963 0.3617 0.7182; neighbours 4 O at 1.96–2.05 Å
O ×2 at 0.7249 0.9925 0.7420; neighbours 2 Fe at 1.95–1.96 Å, 1 Dy at 2.24 Å, 2 Ba at 2.83–3.38 Å
O ×2 at 0.7470 0.4982 0.7191; neighbours 2 Fe at 1.90–1.99 Å, 1 Dy at 2.30 Å, 2 Ba at 2.83–3.44 Å
O ×2 at 0.0649 0.2130 0.9373; neighbours 2 Fe at 1.93–1.97 Å, 1 Dy at 2.26 Å, 1 Ba at 2.68 Å
O ×2 at 0.4646 0.2382 0.5423; neighbours 2 Fe at 1.89–2.02 Å, 1 Dy at 2.27 Å, 2 Ba at 2.79–3.39 Å
O ×2 at 0.9537 0.2726 0.4360; neighbours 2 Fe at 1.96 Å, 1 Dy at 2.24 Å, 1 Ba at 2.69 Å
O ×2 at 0.5510 0.2752 0.0373; neighbours 2 Fe at 1.91–1.98 Å, 1 Dy at 2.29 Å, 2 Ba at 2.73–3.61 Å
O ×2 at 0.2585 0.4937 0.7710; neighbours 4 Fe at 1.93–2.07 Å
Volume 178.1 Å³ per formula unit, formation energy -28.72 eV per formula unit

### PbSiO3
Space group R-3 (No. 148), 30 atoms in the conventional cell
Cell: a = 4.737 Å, c = 21.820 Å
Si ×6 at 0.6667 0.3333 0.1667; neighbours 6 O at 1.78 Å
Pb ×6 at 0.3333 0.6667 0.2689; neighbours 3 O at 2.19 Å
O ×18 at 0.3334 0.2868 0.2115; neighbours 2 Si at 1.78 Å, 1 Pb at 2.19 Å
Volume 70.7 Å³ per formula unit, formation energy -11.58 eV per formula unit

### LiCo3NiO8
Space group R-3m (No. 166), 39 atoms in the conventional cell
Cell: a = 5.572 Å, c = 14.302 Å
Li ×3 at 0.6667 0.3333 0.8333; neighbours 6 O at 2.14 Å
Co ×9 at 0.8333 0.1667 0.6667; neighbours 6 O at 1.86–1.87 Å
Ni ×3 at 0.0000 0.0000 0.0000; neighbours 6 O at 1.88 Å
O ×6 at 0.0000 0.0000 0.7315; neighbours 3 Co at 1.86 Å
O ×18 at 0.5006 0.4994 0.7343; neighbours 2 Co at 1.87 Å, 1 Ni at 1.88 Å, 1 Li at 2.14 Å
Volume 128.2 Å³ per formula unit, formation energy -15.03 eV per formula unit

### Pd8Cd27
Space group P1 (No. 1), 70 atoms in the conventional cell
Cell: a = 7.959 Å, b = 8.085 Å, c = 23.403 Å, α = 89.80 °, β = 83.27 °, γ = 63.70 °
Cd: neighbours 1 to 5 Pd at 2.65–3.53 Å, 7 to 10 Cd at 2.72–3.59 Å
Pd: neighbours 8 to 11 Cd at 2.65–3.53 Å, 0 to 4 Pd at 2.91–3.44 Å
Volume 669.4 Å³ per formula unit, formation energy -7.56 eV per formula unit

### MgTm5
Space group Amm2 (No. 38), 12 atoms in the conventional cell
Cell: a = 5.527 Å, b = 3.499 Å, c = 17.843 Å
Tm ×2 at 0.0000 0.5000 0.4999; neighbours 12 Tm at 3.41–3.50 Å
Tm ×2 at 0.0000 0.0000 0.3302; neighbours 4 Mg at 3.40 Å, 10 Tm at 3.41–4.74 Å
Tm ×2 at 0.0000 0.5000 0.1659; neighbours 10 Tm at 3.40–3.50 Å, 2 Mg at 3.41 Å
Tm ×2 at 0.5000 0.0000 0.4451; neighbours 10 Tm at 3.41–3.50 Å, 2 Mg at 3.46 Å
Tm ×2 at 0.5000 0.0000 0.1142; neighbours 12 Tm at 3.40–4.74 Å, 2 Mg at 3.40 Å
Mg ×2 at 0.5000 0.5000 0.2776; neighbours 10 Tm at 3.40–3.46 Å, 2 Mg at 3.50 Å
Volume 172.5 Å³ per formula unit, formation energy 0.05 eV per formula unit

---

## Cs2HgScJ6, J = F, Br and I, space group Fm-3m (No. 225) (±0.03 eV/atom)

| compound | a (Å) | energy of formation (eV/atom) |
| --- | --- | --- |
| Cs2HgScF6 | 9.144 | -3.064 |
| Cs2HgScBr6 | 11.160 | -1.640 |
| Cs2HgScI6 | 11.903 | -1.266 |

---

## Polymorphs of Sc2HgTl (±0.6 kcal/mol)

1) Fm-3m, 86.6 Å³ per formula unit, relative energy 0.0 kcal/mol; a = 7.023 Å
   Sc (0.250, 0.750, 0.750): 4 Hg at 3.04 Å, 4 Tl at 3.04 Å, 6 Sc at 3.51 Å
   Tl (0.000, 0.000, 0.000): 8 Sc at 3.04 Å
   Hg (0.000, 0.500, 0.000): 8 Sc at 3.04 Å
2) Imm2, 92.4 Å³ per formula unit, relative energy 15.8 kcal/mol; a = 3.376 Å, b = 8.940 Å, c = 6.123 Å
   Sc (0.500, 0.723, 0.664): 3 Hg at 2.92–3.04 Å, 3 Tl at 3.00–3.10 Å, 7 Sc at 3.38–3.99 Å
   Tl (0.000, 0.000, 0.797): 6 Sc at 3.00–3.10 Å, 2 Hg at 3.08 Å, 2 Tl at 3.38 Å
   Hg (0.500, 0.000, 0.376): 6 Sc at 2.92–3.04 Å, 2 Tl at 3.08 Å